Relaxed crystal structures (calculated, machine-learned potential, ±0.07 eV per atom)

### Ti2TcOs
Space group Fm-3m (No. 225), 16 atoms in the conventional cell
Cell: a = 6.161 Å
Ti ×8 at 0.2500 0.7500 0.2500
Tc ×4 at 0.0000 0.0000 0.5000
Os ×4 at 0.0000 0.5000 0.5000
Volume 58.5 Å³ per formula unit, formation energy -2.37 eV per formula unit

### V2TcOs
Space group Fm-3m (No. 225), 16 atoms in the conventional cell
Cell: a = 6.014 Å
V ×8 at 0.7500 0.7500 0.2500
Tc ×4 at 0.0000 0.0000 0.5000
Os ×4 at 0.0000 0.0000 0.0000
Volume 54.4 Å³ per formula unit, formation energy -1.51 eV per formula unit

### Zr2TcOs
Space group Fm-3m (No. 225), 16 atoms in the conventional cell
Cell: a = 6.516 Å
Zr ×8 at 0.7500 0.7500 0.2500
Tc ×4 at 0.0000 0.5000 0.0000
Os ×4 at 0.0000 0.0000 0.0000
Volume 69.2 Å³ per formula unit, formation energy -2.06 eV per formula unit

### TiOsTe
Space group F-43m (No. 216), 12 atoms in the conventional cell
Cell: a = 6.112 Å
Ti ×4 at 0.0000 0.5000 0.5000
Te ×4 at 0.0000 0.0000 0.5000
Os ×4 at 0.2500 0.2500 0.2500
Volume 57.1 Å³ per formula unit, formation energy -1.03 eV per formula unit

### Th4Os
Space group Fd-3m (No. 227), 40 atoms in the conventional cell, origin choice 2
Cell: a = 10.985 Å
Th ×32 at 0.7631 0.7631 0.7631
Os ×8 at 0.8750 0.8750 0.3750
Volume 165.7 Å³ per formula unit, formation energy 2.59 eV per formula unit

### TmThOs2
Space group Fm-3m (No. 225), 16 atoms in the conventional cell
Cell: a = 6.892 Å
Tm ×4 at 0.0000 0.0000 0.5000
Th ×4 at 0.0000 0.5000 0.5000
Os ×8 at 0.2500 0.7500 0.7500
Volume 81.8 Å³ per formula unit, formation energy -0.64 eV per formula unit